Crystal structures of NdZrO3 (computed, machine-learned potential, ±7 meV/atom)

1) Imma, 67.6 Å³ per formula unit, relative energy 107 meV/atom; a = 5.688 Å, b = 8.048 Å, c = 5.906 Å
   Nd: 11 O at 2.42–3.28 Å
   Zr: 6 O at 2.11 Å
   O: 2 Zr at 2.11 Å, 3 to 4 Nd at 2.42–3.28 Å

2) I-4m2, 74.1 Å³ per formula unit, relative energy 0 meV/atom; a = 7.447 Å, c = 10.689 Å
   Nd: 7 O at 2.29–2.62 Å
   Zr: 5 O at 2.10 Å
   O: 0 to 2 Zr at 2.10 Å, 2 to 4 Nd at 2.29–2.62 Å

3) P1, 66.5 Å³ per formula unit, relative energy 35 meV/atom; a = 5.776 Å, b = 7.946 Å, c = 11.591 Å, α = 90.3 °, β = 91.2 °, γ = 90.5 °
   Nd: 8 to 10 O at 2.26–3.31 Å
   Zr: 6 to 7 O at 2.01–2.90 Å
   O: 2 to 4 Zr at 2.01–2.90 Å, 2 to 4 Nd at 2.26–3.31 Å


T7Ni3 in P6_3mc (No. 186): T = La, Ce, Pr and Nd (±5 kJ/mol per atom)

| compound | a (Å) | c (Å) | volume per formula unit (Å³) | formation energy (kJ/mol) |
| --- | --- | --- | --- | --- |
| La7Ni3 | 10.134 | 6.427 | 285.8 | -169 |
| Ce7Ni3 | 9.791 | 6.170 | 256.1 | -213 |
| Pr7Ni3 | 9.868 | 6.267 | 264.2 | -206 |
| Nd7Ni3 | 9.825 | 6.236 | 260.6 | -208 |


X3Ni in Pnma (No. 62): X = Sm, Tb, Ho, Er and Tm (±1.2 kcal/mol per atom)

- Sm3Ni: a 6.992 Å, b 9.674 Å, c 6.300 Å, formation energy from the elements -18 kcal/mol
- Tb3Ni: a 6.897 Å, b 9.562 Å, c 6.247 Å, formation energy from the elements -20 kcal/mol
- Ho3Ni: a 6.831 Å, b 9.419 Å, c 6.196 Å, formation energy from the elements -22 kcal/mol
- Er3Ni: a 6.809 Å, b 9.374 Å, c 6.185 Å, formation energy from the elements -23 kcal/mol
- Tm3Ni: a 6.791 Å, b 9.329 Å, c 6.166 Å, formation energy from the elements -23 kcal/mol


ANi2X2, space group P4/nmm: distance from A to its nearest neighbours in Å

A \ X  As    Sb    Bi
Pr     3.13  3.26  3.28
Nd     3.13  3.25  3.28
Sm     3.12  3.24  3.27


Relaxed crystal structures (±0.05 eV per atom)

Y2RuNi
Space group Fm-3m (No. 225), 16 atoms in the conventional cell
Cell: a = 6.756 Å
Y ×8; neighbours 4 Ru at 2.93 Å, 4 Ni at 2.93 Å, 6 Y at 3.38 Å
Ni ×4; neighbours 8 Y at 2.93 Å
Ru ×4; neighbours 8 Y at 2.93 Å
Volume 77.1 Å³ per formula unit, formation energy -1.41 eV per formula unit

NiS2
Space group Pnnm (No. 58), 6 atoms in the conventional cell
Cell: a = 4.608 Å, b = 5.678 Å, c = 3.543 Å
Ni ×2; neighbours 6 S at 2.37–2.39 Å
S ×4; neighbours 1 S at 2.07 Å, 3 Ni at 2.37–2.39 Å
Volume 46.4 Å³ per formula unit, formation energy -1.23 eV per formula unit


X4Ni in Fd-3m (No. 227): X = Ho, Er, Tm and Lu (±0.05 eV/atom)

Ho4Ni: a 10.501 Å; X–Ni distance 2.50 Å; energy of formation 0.259 eV/atom. Er4Ni: a 10.478 Å; X–Ni distance 2.49 Å; energy of formation 0.267 eV/atom. Tm4Ni: a 10.451 Å; X–Ni distance 2.49 Å; energy of formation 0.267 eV/atom. Lu4Ni: a 10.417 Å; X–Ni distance 2.47 Å; energy of formation 0.335 eV/atom.


Relaxed crystal structures (±1.2 kcal/mol per atom)

### PmNi3
Space group P6_3/mmc (No. 194), 8 atoms in the conventional cell
Cell: a = 5.731 Å, c = 4.262 Å
Pm ×2 at 0.3333 0.6667 0.7500; neighbours 12 Ni at 2.85–2.88 Å, 8 Pm at 3.94–4.26 Å
Ni ×6 at 0.1422 0.2845 0.2500; neighbours 6 Ni at 2.45–2.56 Å, 4 Pm at 2.85–2.88 Å
Volume 60.6 Å³ per formula unit, formation energy −20 kcal/mol

### Pm2NiSi
Space group Fm-3m (No. 225), 16 atoms in the conventional cell
Cell: a = 7.018 Å
Pm ×8 at 0.2500 0.2500 0.7500; neighbours 4 Ni at 3.04 Å, 4 Si at 3.04 Å, 18 Pm at 3.51–4.96 Å
Si ×4 at 0.0000 0.5000 0.5000; neighbours 8 Pm at 3.04 Å
Ni ×4 at 0.5000 0.5000 0.5000; neighbours 8 Pm at 3.04 Å
Volume 86.4 Å³ per formula unit, formation energy −42 kcal/mol

### PmNi2Sn
Space group Fm-3m (No. 225), 16 atoms in the conventional cell
Cell: a = 6.514 Å
Pm ×4 at 0.5000 0.5000 0.5000; neighbours 8 Ni at 2.82 Å, 6 Sn at 3.26 Å, 12 Pm at 4.61 Å
Ni ×8 at 0.7500 0.7500 0.2500; neighbours 4 Sn at 2.82 Å, 4 Pm at 2.82 Å
Sn ×4 at 0.0000 0.0000 0.0000; neighbours 8 Ni at 2.82 Å, 6 Pm at 3.26 Å
Volume 69.1 Å³ per formula unit, formation energy −47 kcal/mol

### Pr5Ni19
Space group R-3m (No. 166), 72 atoms in the conventional cell
Cell: a = 4.972 Å, c = 48.353 Å
Pr ×3 at 0.0000 0.0000 0.0000; neighbours 18 Ni at 2.87–3.17 Å, 8 Pr at 3.79–4.97 Å
Pr ×6 at 0.0000 0.0000 0.9216; neighbours 18 Ni at 2.88–3.29 Å, 8 Pr at 3.54–4.97 Å
Pr ×6 at 0.0000 0.0000 0.8484; neighbours 12 Ni at 2.84–3.19 Å, 10 Pr at 3.22–4.97 Å
Ni ×3 at 0.6667 0.3333 0.8333; neighbours 6 Ni at 2.55 Å, 6 Pr at 2.96 Å
Ni ×6 at 0.0000 0.0000 0.7489; neighbours 9 Ni at 2.44–2.87 Å, 3 Pr at 2.88 Å
Ni ×6 at 0.0000 0.0000 0.6667; neighbours 9 Ni at 2.44–2.87 Å, 3 Pr at 2.87 Å
Ni ×6 at 0.6667 0.3333 0.9180; neighbours 9 Ni at 2.45–2.87 Å, 3 Pr at 2.88 Å
Ni ×18 at 0.9995 0.4998 0.8770; neighbours 7 Ni at 2.44–2.55 Å, 5 Pr at 2.84–3.29 Å
Ni ×18 at 0.0004 0.5002 0.9592; neighbours 8 Ni at 2.44–2.49 Å, 4 Pr at 3.08–3.17 Å
Volume 345.1 Å³ per formula unit, formation energy −179 kcal/mol

### Pr2Ni7
Space group R-3m (No. 166), 54 atoms in the conventional cell
Cell: a = 4.983 Å, c = 36.519 Å
Pr ×6 at 0.6667 0.3333 0.2827; neighbours 18 Ni at 2.88–3.28 Å, 8 Pr at 3.51–4.98 Å
Pr ×6 at 0.6667 0.3333 0.1865; neighbours 12 Ni at 2.85–3.18 Å, 10 Pr at 3.22–4.98 Å
Ni ×3 at 0.3333 0.6667 0.1667; neighbours 6 Ni at 2.55 Å, 6 Pr at 2.97 Å
Ni ×6 at 0.6667 0.3333 0.0549; neighbours 9 Ni at 2.44–2.88 Å, 3 Pr at 2.88 Å
Ni ×6 at 0.3333 0.6667 0.2789; neighbours 9 Ni at 2.45–2.88 Å, 3 Pr at 2.88 Å
Ni ×9 at 0.1667 0.3333 0.3333; neighbours 8 Ni at 2.45–2.49 Å, 4 Pr at 3.10 Å
Ni ×18 at 0.6662 0.8331 0.2245; neighbours 7 Ni at 2.44–2.55 Å, 5 Pr at 2.85–3.28 Å
Volume 130.9 Å³ per formula unit, formation energy −69 kcal/mol

### PrNi2
Space group Fd-3m (No. 227), 24 atoms in the conventional cell, origin choice 2
Cell: a = 7.266 Å
Pr ×8 at 0.6250 0.6250 0.1250; neighbours 12 Ni at 3.01 Å, 4 Pr at 3.15 Å
Ni ×16 at 0.2500 0.0000 0.7500; neighbours 6 Ni at 2.57 Å, 6 Pr at 3.01 Å
Volume 47.9 Å³ per formula unit, formation energy −25 kcal/mol


Relaxed crystal structures (±0.07 eV/atom)

### Li5NiO3F2
Space group C2/m (No. 12), 22 atoms in the conventional cell
Cell: a = 9.228 Å, b = 3.846 Å, c = 5.743 Å, β = 108.95 °
Li ×4; neighbours 4 O at 1.95–2.01 Å, 1 F at 2.17 Å
Li ×4; neighbours 2 O at 1.90–2.08 Å, 3 F at 1.95 Å
Li ×2; neighbours 2 O at 1.88 Å, 2 F at 2.09 Å
Ni ×2; neighbours 4 O at 1.87–1.92 Å, 2 F at 2.12 Å
O ×4; neighbours 1 Ni at 1.87 Å, 5 Li at 1.88–2.01 Å
O ×2; neighbours 2 Ni at 1.92 Å, 4 Li at 1.95–2.08 Å
F ×4; neighbours 5 Li at 1.95–2.17 Å, 1 Ni at 2.12 Å
Volume 96.4 Å³ per formula unit, formation energy -2.168 eV/atom

### U4Ni5Al18
Space group Cm (No. 8), 54 atoms in the conventional cell
Cell: a = 15.514 Å, b = 4.032 Å, c = 15.964 Å, β = 117.22 °
U ×2; neighbours 13 Al at 2.98–3.41 Å, 4 Ni at 3.19–3.63 Å, 3 U at 4.03–4.70 Å
U ×2; neighbours 13 Al at 2.98–3.30 Å, 4 Ni at 3.18–3.87 Å, 4 U at 4.03–4.75 Å
U ×2; neighbours 13 Al at 2.98–3.50 Å, 5 Ni at 3.19–3.76 Å, 3 U at 4.03–4.75 Å
U ×2; neighbours 13 Al at 2.96–3.33 Å, 3 Ni at 3.20–3.67 Å, 4 U at 4.03–4.70 Å
Al ×2; neighbours 1 Ni at 2.31 Å, 8 Al at 2.83–2.99 Å, 3 U at 2.98–3.24 Å
Al ×2; neighbours 6 Al at 2.83–2.99 Å, 4 U at 3.09 Å
Al ×2; neighbours 6 Al at 2.77–3.02 Å, 4 U at 3.11 Å
Al ×2; neighbours 2 Ni at 2.34 Å, 6 Al at 2.77–2.85 Å, 2 U at 3.00–3.05 Å
Al ×2; neighbours 8 Al at 2.70–2.90 Å, 2 Ni at 2.71 Å, 2 U at 3.12–3.16 Å
Al ×2; neighbours 2 Ni at 2.44 Å, 4 Al at 2.61–2.81 Å, 3 U at 3.02–3.33 Å
Al ×2; neighbours 5 Ni at 2.41–2.60 Å, 4 Al at 2.78–2.91 Å, 2 U at 3.41–3.50 Å
Al ×2; neighbours 3 Ni at 2.40–2.46 Å, 6 Al at 2.60–2.99 Å, 3 U at 3.02–3.30 Å
Al ×2; neighbours 3 Ni at 2.38–2.49 Å, 6 Al at 2.61–2.96 Å, 3 U at 3.06–3.29 Å
Al ×2; neighbours 3 Ni at 2.46–2.48 Å, 5 Al at 2.61–2.91 Å, 2 U at 2.98 Å
Al ×2; neighbours 2 Ni at 2.44 Å, 6 Al at 2.75–2.85 Å, 3 U at 3.13–3.31 Å
Al ×2; neighbours 2 Ni at 2.35–2.38 Å, 5 Al at 2.70–2.92 Å, 3 U at 3.15–3.37 Å
Al ×2; neighbours 3 Ni at 2.39–2.48 Å, 6 Al at 2.78–3.02 Å, 3 U at 3.15–3.25 Å
Al ×2; neighbours 6 Al at 2.85–3.00 Å, 4 U at 3.09 Å
Al ×2; neighbours 1 Ni at 2.32 Å, 6 Al at 2.83–2.93 Å, 3 U at 2.96–3.24 Å
Al ×2; neighbours 3 Ni at 2.46–2.48 Å, 5 Al at 2.61–2.98 Å, 2 U at 2.98 Å
Al ×2; neighbours 2 Ni at 2.38 Å, 7 Al at 2.73–2.99 Å, 3 U at 3.12–3.41 Å
Al ×2; neighbours 3 Ni at 2.39–2.47 Å, 6 Al at 2.60–3.00 Å, 3 U at 3.02–3.28 Å
Ni ×2; neighbours 7 Al at 2.35–2.60 Å, 1 Ni at 2.93 Å, 3 U at 3.19–3.76 Å
Ni ×2; neighbours 7 Al at 2.31–2.47 Å, 4 U at 3.18–3.67 Å
Ni ×2; neighbours 7 Al at 2.32–2.49 Å, 4 U at 3.20–3.74 Å
Ni ×2; neighbours 9 Al at 2.38–2.71 Å, 2 U at 3.63 Å
Ni ×2; neighbours 7 Al at 2.34–2.56 Å, 1 Ni at 2.93 Å, 3 U at 3.19–3.87 Å
Volume 444.1 Å³ per formula unit, formation energy -0.456 eV/atom